## Relaxed crystal structures (computed, machine-learned potential, ±0.03 eV/atom)

### KLiO3
Space group Pm-3m (No. 221), 5 atoms in the conventional cell
Cell: a = 3.964 Å
K ×1; neighbours 12 O at 2.80 Å
Li ×1; neighbours 6 O at 1.98 Å
O ×3; neighbours 2 Li at 1.98 Å, 4 K at 2.80 Å
Volume 62.3 Å³ per formula unit, formation energy -0.357 eV/atom

### K2LiP3O10
Space group P2_1/c (No. 14), 64 atoms in the conventional cell
Cell: a = 8.365 Å, b = 14.280 Å, c = 7.763 Å, β = 97.97 °
K ×4; neighbours 8 O at 2.61–3.53 Å
K ×4; neighbours 10 O at 2.60–3.41 Å
Li ×4; neighbours 4 O at 1.87–2.16 Å
P ×4; neighbours 4 O at 1.47–1.62 Å
P ×4; neighbours 4 O at 1.48–1.60 Å
P ×4; neighbours 4 O at 1.48–1.61 Å
O ×4; neighbours 2 P at 1.60 Å, 1 K at 3.08 Å
O ×4; neighbours 2 P at 1.61 Å, 1 K at 3.07 Å
O ×4; neighbours 2 P at 1.60–1.62 Å, 1 K at 3.13 Å
O ×4; neighbours 1 P at 1.47 Å, 3 K at 2.60–3.53 Å
O ×4; neighbours 1 P at 1.48 Å, 3 K at 2.66–2.75 Å
O ×4; neighbours 1 P at 1.48 Å, 1 Li at 1.90 Å, 1 K at 2.97 Å
O ×4; neighbours 1 P at 1.49 Å, 1 Li at 1.94 Å, 2 K at 2.69–2.74 Å
O ×4; neighbours 1 P at 1.48 Å, 2 K at 2.61–2.81 Å
O ×4; neighbours 1 P at 1.48 Å, 1 Li at 1.87 Å, 1 K at 2.77 Å
O ×4; neighbours 1 Li at 2.16 Å, 3 K at 3.31–3.50 Å
Volume 229.6 Å³ per formula unit, formation energy -2.240 eV/atom

---

## Relaxed crystal structure (±0.7 kcal/mol per atom)

KLiP2O6
Space group P2_1/c (No. 14), 80 atoms in the conventional cell
Cell: a = 13.625 Å, b = 5.482 Å, c = 15.324 Å, β = 108.43 °
K ×4 at 0.8754 0.3261 0.1300; neighbours 11 O at 2.64–3.52 Å
K ×4 at 0.3726 0.6642 0.1381; neighbours 9 O at 2.73–3.40 Å
Li ×4 at 0.4299 0.6909 0.3889; neighbours 4 O at 1.88–2.04 Å
Li ×4 at 0.0732 0.6825 0.6400; neighbours 4 O at 1.90–2.00 Å
P ×4 at 0.8589 0.8489 0.9842; neighbours 4 O at 1.48–1.61 Å
P ×4 at 0.8549 0.6814 0.8056; neighbours 4 O at 1.48–1.61 Å
P ×4 at 0.3396 0.3278 0.4797; neighbours 4 O at 1.48–1.62 Å
P ×4 at 0.3564 0.3148 0.8068; neighbours 4 O at 1.48–1.61 Å
O ×4 at 0.5634 0.7839 0.4616; neighbours 1 P at 1.48 Å, 1 Li at 1.88 Å, 1 K at 2.88 Å
O ×4 at 0.8754 0.4378 0.7742; neighbours 1 P at 1.48 Å, 1 Li at 1.90 Å, 2 K at 2.64–3.49 Å
O ×4 at 0.2532 0.2400 0.5231; neighbours 2 P at 1.60 Å, 2 K at 2.97–3.33 Å
O ×4 at 0.8870 0.6615 0.9160; neighbours 2 P at 1.60 Å, 1 K at 3.52 Å
O ×4 at 0.7328 0.7789 0.2825; neighbours 2 P at 1.60 Å, 1 K at 3.02 Å
O ×4 at 0.6166 0.0692 0.7085; neighbours 1 P at 1.48 Å, 1 Li at 1.94 Å, 2 K at 2.73–3.40 Å
O ×4 at 0.6674 0.0945 0.0391; neighbours 1 P at 1.49 Å, 1 Li at 2.04 Å, 2 K at 2.91–3.02 Å
O ×4 at 0.0958 0.4001 0.7186; neighbours 1 P at 1.48 Å, 1 Li at 1.93 Å, 2 K at 2.69–3.13 Å
O ×4 at 0.4377 0.1236 0.8294; neighbours 1 P at 1.48 Å, 1 Li at 1.97 Å, 2 K at 2.73–3.20 Å
O ×4 at 0.8482 0.3997 0.4461; neighbours 1 P at 1.49 Å, 1 Li at 2.00 Å, 2 K at 2.99–3.15 Å
O ×4 at 0.9289 0.8011 0.0782; neighbours 1 P at 1.48 Å, 1 Li at 1.90 Å, 2 K at 2.88–3.13 Å
O ×4 at 0.2982 0.3174 0.8832; neighbours 2 P at 1.61 Å, 1 K at 3.03 Å
Volume 135.7 Å³ per formula unit, formation energy -594 kcal/mol